## Crystal structures (calculated, ±0.03 eV/atom)

### Li2FeF4
Space group P2_1/c (No. 14), 56 atoms in the conventional cell
Cell: a = 9.381 Å, b = 7.155 Å, c = 9.802 Å, β = 117.27 °
Li ×4 at 0.1676 0.0330 0.5802; neighbours 5 F at 1.86–2.08 Å
Li ×4 at 0.3758 0.3612 0.9356; neighbours 5 F at 1.87–2.00 Å
Li ×4 at 0.1465 0.4179 0.5481; neighbours 4 F at 1.85–2.00 Å
Li ×4 at 0.3456 0.9983 0.9062; neighbours 5 F at 1.87–2.01 Å
Fe ×4 at 0.4493 0.7251 0.7293; neighbours 6 F at 1.94–2.35 Å
Fe ×4 at 0.0302 0.7689 0.7568; neighbours 5 F at 1.91–2.15 Å
F ×4 at 0.4665 0.9784 0.6235; neighbours 2 Li at 2.00 Å, 2 Fe at 2.13–2.19 Å
F ×4 at 0.5152 0.8385 0.9350; neighbours 3 Li at 1.87–1.90 Å, 1 Fe at 1.99 Å
F ×4 at 0.2848 0.6036 0.5495; neighbours 2 Li at 1.85–1.89 Å, 1 Fe at 1.94 Å
F ×4 at 0.3254 0.2018 0.7575; neighbours 3 Li at 1.95–2.08 Å, 1 Fe at 2.06 Å
F ×4 at 0.2181 0.8467 0.7331; neighbours 2 Li at 1.90 Å, 2 Fe at 1.96–2.35 Å
F ×4 at 0.9853 0.1283 0.5847; neighbours 2 Li at 1.86–1.97 Å, 1 Fe at 1.91 Å
F ×4 at 0.1780 0.2915 0.9399; neighbours 3 Li at 1.90–1.94 Å, 1 Fe at 2.03 Å
F ×4 at 0.0333 0.5045 0.6539; neighbours 2 Li at 1.90–2.00 Å, 2 Fe at 2.11–2.15 Å
Volume 73.1 Å³ per formula unit, formation energy -2.811 eV/atom

### Li3Fe2F9
Space group P-62c (No. 190), 28 atoms in the conventional cell
Cell: a = 4.958 Å, c = 14.355 Å
Li ×4 at 0.3333 0.6667 0.0064; neighbours 6 F at 2.05–2.11 Å
Li ×2 at 0.3333 0.6667 0.7500; neighbours 3 F at 1.78 Å
Fe ×4 at 0.0000 0.0000 0.6484; neighbours 6 F at 1.86–2.03 Å
F ×6 at 0.9967 0.7148 0.2500; neighbours 1 Li at 1.78 Å, 2 Fe at 2.03 Å
F ×12 at 0.3268 0.9919 0.5872; neighbours 1 Fe at 1.86 Å, 2 Li at 2.05–2.11 Å
Volume 152.8 Å³ per formula unit, formation energy -2.778 eV/atom

### LiFeF3
Space group Pnma (No. 62), 20 atoms in the conventional cell
Cell: a = 6.277 Å, b = 4.004 Å, c = 9.050 Å
Li ×4 at 0.6504 0.7500 0.9540; neighbours 5 F at 1.86–2.06 Å
Fe ×4 at 0.6103 0.7500 0.2831; neighbours 6 F at 1.98–2.20 Å
F ×4 at 0.9006 0.7500 0.4113; neighbours 3 Li at 1.99–2.06 Å, 2 Fe at 2.16–2.20 Å
F ×4 at 0.8310 0.7500 0.1163; neighbours 1 Li at 1.86 Å, 2 Fe at 1.98–2.05 Å
F ×4 at 0.8534 0.7500 0.7980; neighbours 1 Li at 1.90 Å, 2 Fe at 2.02 Å
Volume 56.9 Å³ per formula unit, formation energy -2.691 eV/atom

### LiFeF4
Space group C2/m (No. 12), 24 atoms in the conventional cell
Cell: a = 12.540 Å, b = 3.847 Å, c = 6.444 Å, β = 108.62 °
Li ×4 at 0.8083 0.0000 0.1964; neighbours 5 F at 1.83–2.14 Å
Fe ×4 at 0.8893 0.0000 0.7922; neighbours 6 F at 1.81–2.07 Å
F ×4 at 0.9476 0.0000 0.1306; neighbours 1 Li at 1.92 Å, 2 Fe at 1.94–2.07 Å
F ×4 at 0.8535 0.0000 0.4967; neighbours 1 Fe at 1.81 Å, 1 Li at 1.83 Å
F ×4 at 0.7520 0.5000 0.1548; neighbours 1 Fe at 1.91 Å, 3 Li at 2.04–2.14 Å
F ×4 at 0.8843 0.5000 0.8141; neighbours 2 Fe at 1.93 Å
Volume 73.7 Å³ per formula unit, formation energy -2.768 eV/atom